# Crystal structures (computed, from a machine-learned potential, ±0.05 eV per atom)

CaMg6Ti
Space group P4/mmm (No. 123), 8 atoms in the conventional cell
Cell: a = 6.496 Å, c = 4.456 Å
Ca ×1 at 0.0000 0.0000 0.5000; neighbours 12 Mg at 3.25–3.32 Å
Mg ×2 at 0.0000 0.5000 0.5000; neighbours 8 Mg at 3.20 Å, 2 Ti at 3.25 Å, 2 Ca at 3.25 Å
Mg ×4 at 0.2685 0.7315 0.0000; neighbours 8 Mg at 3.01–3.49 Å, 2 Ti at 3.08 Å, 2 Ca at 3.32 Å
Ti ×1 at 0.5000 0.5000 0.5000; neighbours 12 Mg at 3.08–3.25 Å
Volume 188.0 Å³ per formula unit, formation energy 0.63 eV per formula unit

---

CaMg14W
Space group P-6m2 (No. 187), 16 atoms in the conventional cell
Cell: a = 6.393 Å, c = 10.196 Å
Ca ×1 at 0.0000 0.0000 0.0000; neighbours 12 Mg at 3.20–3.29 Å
Mg ×3 at 0.0116 0.5058 0.0000; neighbours 10 Mg at 3.09–3.31 Å, 2 Ca at 3.20 Å
Mg ×3 at 0.9931 0.4966 0.5000; neighbours 10 Mg at 3.01–3.26 Å, 2 W at 3.20 Å
Mg ×6 at 0.1622 0.8378 0.2700; neighbours 1 W at 2.95 Å, 10 Mg at 3.01–3.31 Å, 1 Ca at 3.29 Å
Mg ×2 at 0.6667 0.3333 0.2382; neighbours 12 Mg at 3.09–3.22 Å
W ×1 at 0.0000 0.0000 0.5000; neighbours 12 Mg at 2.95–3.20 Å
Volume 360.9 Å³ per formula unit, formation energy 2.90 eV per formula unit

---

CaMg14W
Space group Amm2 (No. 38), 32 atoms in the conventional cell
Cell: a = 10.214 Å, b = 6.431 Å, c = 11.008 Å
Ca ×2 at 0.0000 0.5000 0.8288; neighbours 10 Mg at 3.16–3.24 Å, 2 W at 3.22 Å
Mg ×2 at 0.5000 0.5000 0.8367; neighbours 12 Mg at 3.09–3.24 Å
Mg ×2 at 0.5000 0.0000 0.8338; neighbours 12 Mg at 3.15–3.26 Å
Mg ×4 at 0.0000 0.2557 0.5784; neighbours 2 W at 3.04–3.34 Å, 8 Mg at 3.06–3.29 Å, 2 Ca at 3.17–3.20 Å
Mg ×4 at 0.5000 0.2442 0.5834; neighbours 12 Mg at 3.06–3.33 Å
Mg ×8 at 0.2448 0.2631 0.4146; neighbours 1 W at 3.03 Å, 10 Mg at 3.05–3.38 Å, 1 Ca at 3.16 Å
Mg ×4 at 0.2624 0.5000 0.6634; neighbours 11 Mg at 3.06–3.25 Å, 1 Ca at 3.24 Å
Mg ×4 at 0.2305 0.0000 0.6749; neighbours 1 W at 2.99 Å, 11 Mg at 3.05–3.33 Å
W ×2 at 0.0000 0.0000 0.8422; neighbours 10 Mg at 2.99–3.34 Å, 2 Ca at 3.22 Å
Volume 361.6 Å³ per formula unit, formation energy 2.99 eV per formula unit

---

CaMg6W
Space group P4/mmm (No. 123), 8 atoms in the conventional cell
Cell: a = 6.333 Å, c = 4.359 Å
Ca ×1 at 0.0000 0.0000 0.5000; neighbours 12 Mg at 3.17–3.29 Å, 2 Ca at 4.36 Å
Mg ×2 at 0.5000 0.0000 0.5000; neighbours 8 Mg at 3.13 Å, 2 W at 3.17 Å, 2 Ca at 3.17 Å
Mg ×4 at 0.2754 0.2754 0.0000; neighbours 8 Mg at 2.84–3.49 Å, 2 W at 2.97 Å, 2 Ca at 3.29 Å
W ×1 at 0.5000 0.5000 0.5000; neighbours 12 Mg at 2.97–3.17 Å
Volume 174.8 Å³ per formula unit, formation energy 2.25 eV per formula unit

---

CaMg14Y
Space group P-6m2 (No. 187), 16 atoms in the conventional cell
Cell: a = 6.612 Å, c = 10.364 Å
Ca ×1 at 0.6667 0.3333 0.0000; neighbours 12 Mg at 3.27–3.31 Å
Y ×1 at 0.6667 0.3333 0.5000; neighbours 12 Mg at 3.21–3.31 Å
Mg ×3 at 0.6730 0.8365 0.0000; neighbours 10 Mg at 3.23–3.37 Å, 2 Ca at 3.31 Å
Mg ×3 at 0.6740 0.8370 0.5000; neighbours 10 Mg at 3.17–3.38 Å, 2 Y at 3.31 Å
Mg ×6 at 0.8366 0.1634 0.2534; neighbours 10 Mg at 3.17–3.37 Å, 1 Y at 3.21 Å, 1 Ca at 3.27 Å
Mg ×2 at 0.3333 0.6667 0.2520; neighbours 12 Mg at 3.23–3.31 Å
Volume 392.5 Å³ per formula unit, formation energy 0.02 eV per formula unit

---

CaMg14Y
Space group P4/mmm (No. 123), 16 atoms in the conventional cell
Cell: a = 6.908 Å, c = 8.097 Å
Ca ×1 at 0.0000 0.0000 0.5000; neighbours 12 Mg at 3.28–3.45 Å
Y ×1 at 0.5000 0.5000 0.5000; neighbours 14 Mg at 3.23–4.05 Å
Mg ×1 at 0.0000 0.0000 0.0000; neighbours 12 Mg at 3.12–3.45 Å
Mg ×1 at 0.5000 0.5000 0.0000; neighbours 12 Mg at 3.06–3.45 Å, 2 Y at 4.05 Å
Mg ×2 at 0.5000 0.0000 0.5000; neighbours 8 Mg at 3.25 Å, 2 Y at 3.45 Å, 2 Ca at 3.45 Å
Mg ×2 at 0.5000 0.0000 0.0000; neighbours 12 Mg at 3.09–3.45 Å
Mg ×8 at 0.2539 0.7461 0.7656; neighbours 10 Mg at 3.06–3.51 Å, 1 Y at 3.23 Å, 1 Ca at 3.28 Å
Volume 386.3 Å³ per formula unit, formation energy -0.31 eV per formula unit